# Relaxed crystal structure (calculated, ±5 kJ/mol per atom)

### HoPd2Si2
Space group I4/mmm (No. 139), 10 atoms in the conventional cell
Cell: a = 4.087 Å, c = 9.909 Å
Ho ×2 at 0.5000 0.5000 0.5000
Si ×4 at 0.5000 0.5000 0.1163
Pd ×4 at 0.5000 0.0000 0.2500
Volume 82.8 Å³ per formula unit, formation energy -469 kJ/mol
Same arrangement of atoms: EuAu2Si2, CaPd2Si2, CaCu2Ge2, GdZn2Ga2

---

# Relaxed crystal structures (±0.7 kcal/mol per atom)

LiFe4B4O12
Space group P1 (No. 1), 42 atoms in the conventional cell
Cell: a = 5.153 Å, b = 8.951 Å, c = 11.137 Å, α = 112.66 °, β = 103.30 °, γ = 90.25 °
Li ×1 at 0.5226 0.8490 0.3550
Li ×1 at 0.2279 0.5906 0.8362
Fe ×1 at 0.9801 0.9787 0.6270
Fe ×1 at 0.7246 0.0546 0.1120
Fe ×1 at 0.5164 0.5164 0.3695
Fe ×1 at 0.7708 0.4329 0.8809
Fe ×1 at 0.2474 0.5602 0.1262
Fe ×1 at 0.4864 0.4660 0.6213
Fe ×1 at 0.0265 0.0293 0.3680
Fe ×1 at 0.2402 0.9398 0.8675
B ×1 at 0.9783 0.3083 0.6269
B ×1 at 0.7500 0.7357 0.1306
B ×1 at 0.5336 0.1817 0.3724
B ×1 at 0.7563 0.7589 0.8720
B ×1 at 0.4700 0.8039 0.6152
B ×1 at 0.2237 0.2263 0.1221
B ×1 at 0.0190 0.6934 0.3736
B ×1 at 0.2712 0.2726 0.8698
O ×1 at 0.9636 0.2106 0.1196
O ×1 at 0.8965 0.8864 0.1708
O ×1 at 0.8659 0.5972 0.0683
O ×1 at 0.8619 0.5702 0.3675
O ×1 at 0.9379 0.8510 0.4147
O ×1 at 0.7535 0.1585 0.3188
O ×1 at 0.7523 0.3378 0.6765
O ×1 at 0.5085 0.7305 0.1564
O ×1 at 0.3653 0.3796 0.1783
O ×1 at 0.5323 0.6430 0.5714
O ×1 at 0.6227 0.9178 0.6037
O ×1 at 0.3558 0.0925 0.0683
O ×1 at 0.6275 0.8945 0.9217
O ×1 at 0.3901 0.0549 0.3729
O ×1 at 0.4643 0.3385 0.4275
O ×1 at 0.6019 0.6075 0.8272
O ×1 at 0.5326 0.2754 0.8725
O ×1 at 0.2637 0.6746 0.3392
O ×1 at 0.2439 0.8395 0.6634
O ×1 at 0.0259 0.1500 0.5615
O ×1 at 0.1504 0.4354 0.6487
O ×1 at 0.1576 0.4201 0.9164
O ×1 at 0.1074 0.1285 0.8199
O ×1 at 0.0131 0.7636 0.8645
Volume 229.4 Å³ per formula unit, formation energy -1036 kcal/mol

KEuW4O12
Space group P4/mmm (No. 123), 18 atoms in the conventional cell
Cell: a = 5.460 Å, c = 7.720 Å
K ×1 at 0.5000 0.5000 0.5000
Eu ×1 at 0.0000 0.0000 0.0000
W ×4 at 0.0000 0.5000 0.2518
O ×8 at 0.7527 0.7527 0.2472
O ×2 at 0.0000 0.5000 0.0000
O ×2 at 0.0000 0.5000 0.5000
Volume 230.1 Å³ per formula unit, formation energy -996 kcal/mol
Same arrangement of atoms: KEuFe4O12, SrCo4NdO12, NaNdFe4O12, NaNi4SmO12